Crystal structures (computed, machine-learned potential, ±1.2 kcal/mol per atom)

### EuCuSi3
Space group I-4m2 (No. 119), 10 atoms in the conventional cell
Cell: a = 4.309 Å, c = 9.437 Å
Eu ×2 at 0.5000 0.5000 0.0000; neighbours 14 Si at 3.20–3.53 Å, 4 Cu at 3.20 Å, 4 Eu at 4.31 Å
Cu ×2 at 0.5000 0.0000 0.7500; neighbours 4 Si at 2.45 Å, 4 Eu at 3.20 Å
Si ×4 at 0.5000 0.5000 0.6259; neighbours 3 Si at 2.38–2.45 Å, 2 Cu at 2.45 Å, 5 Eu at 3.27–3.53 Å
Si ×2 at 0.0000 0.5000 0.7500; neighbours 4 Si at 2.45 Å, 4 Eu at 3.20 Å
Volume 87.6 Å³ per formula unit, formation energy -30 kcal/mol

---

### EuCuSn2
Space group Cmcm (No. 63), 16 atoms in the conventional cell
Cell: a = 4.475 Å, b = 19.240 Å, c = 4.473 Å
Eu ×4 at 0.5000 0.3920 0.2500; neighbours 10 Sn at 3.41–3.66 Å, 4 Cu at 3.41 Å, 6 Eu at 4.47–4.72 Å
Cu ×4 at 0.0000 0.3264 0.7500; neighbours 5 Sn at 2.52–2.68 Å, 4 Eu at 3.41 Å
Sn ×4 at 0.0000 0.2504 0.2500; neighbours 4 Cu at 2.67 Å, 4 Sn at 3.16 Å, 4 Eu at 3.53 Å
Sn ×4 at 0.0000 0.4575 0.7500; neighbours 1 Cu at 2.52 Å, 2 Sn at 2.77 Å, 6 Eu at 3.41–3.66 Å
Volume 96.3 Å³ per formula unit, formation energy -50 kcal/mol

---

### Eu3Cu8Sn4
Space group P6_3mc (No. 186), 30 atoms in the conventional cell
Cell: a = 9.188 Å, c = 7.751 Å
Eu ×6 at 0.4746 0.9493 0.0003; neighbours 8 Cu at 3.19–3.59 Å, 6 Sn at 3.28–3.37 Å, 4 Eu at 3.89–3.96 Å
Cu ×6 at 0.7993 0.8996 0.0227; neighbours 7 Cu at 2.50–2.77 Å, 3 Sn at 2.68–2.71 Å, 2 Eu at 3.24 Å
Cu ×2 at 0.0000 0.0000 0.2750; neighbours 9 Cu at 2.50–2.62 Å, 3 Sn at 2.71 Å
Cu ×2 at 0.3333 0.6667 0.6687; neighbours 4 Sn at 2.67–2.74 Å, 6 Eu at 3.32–3.42 Å
Cu ×6 at 0.1626 0.3252 0.3301; neighbours 4 Cu at 2.58–2.71 Å, 4 Sn at 2.72–2.90 Å, 4 Eu at 3.19–3.59 Å
Sn ×6 at 0.8335 0.1665 0.2046; neighbours 8 Cu at 2.67–2.90 Å, 4 Eu at 3.28–3.37 Å
Sn ×2 at 0.6667 0.3333 0.8157; neighbours 4 Cu at 2.72–2.74 Å, 6 Eu at 3.32–3.37 Å
Volume 283.3 Å³ per formula unit, formation energy -134 kcal/mol

---

### CuF2
Space group Cmmm (No. 65), 6 atoms in the conventional cell
Cell: a = 3.851 Å, b = 4.974 Å, c = 3.691 Å
Cu ×2 at 0.5000 0.5000 0.0000; neighbours 4 F at 1.85–1.93 Å
F ×2 at 0.5000 0.0000 0.0000; neighbours 2 Cu at 1.93 Å
F ×2 at 0.0000 0.0000 0.5000; neighbours 2 Cu at 1.85 Å
Volume 35.4 Å³ per formula unit, formation energy -121 kcal/mol